## CuAV4O12 (C2), A = Cr, Mn, Co and Ni (computed, ±0.7 kcal/mol per atom)

compound	a (Å)	b (Å)	c (Å)	β (°)	volume per formula unit (Å³)	A–O distance (Å)	energy of formation (kcal/mol)
CuCrV4O12	9.831	8.760	5.827	110.2	235.5	1.95	-899
CuMnV4O12	9.864	8.900	5.856	109.6	242.1	2.05	-894
CuCoV4O12	9.767	8.782	5.839	109.5	236.0	1.99	-851
CuNiV4O12	9.740	8.749	5.821	109.8	233.4	1.98	-848

* * *

## CoT2O4 (I4/mmm), T = La, Pr, Nd and Eu (±0.03 eV/atom)

| compound | a (Å) | c (Å) | volume per formula unit (Å³) | energy of formation (eV/atom) |
| --- | --- | --- | --- | --- |
| CoLa2O4 | 3.844 | 12.687 | 93.7 | -2.984 |
| CoPr2O4 | 3.780 | 12.432 | 88.8 | -2.953 |
| CoNd2O4 | 3.762 | 12.362 | 87.5 | -2.951 |
| CoEu2O4 | 3.728 | 12.191 | 84.7 | -2.686 |

* * *

## EuQO3 (Pm-3m), Q = Zr, Nb, Mo and Tc

- EuZrO3: a 4.124 Å, volume per formula unit 70.1 Å³, Q–O distance 2.06 Å, formation energy -3.601 eV/atom
- EuNbO3: a 4.015 Å, volume per formula unit 64.7 Å³, Q–O distance 2.01 Å, formation energy -3.094 eV/atom
- EuMoO3: a 3.957 Å, volume per formula unit 62.0 Å³, Q–O distance 1.98 Å, formation energy -2.612 eV/atom
- EuTcO3: a 3.942 Å, volume per formula unit 61.2 Å³, Q–O distance 1.97 Å, formation energy -2.308 eV/atom

* * *

## MF2 (P4_2/mnm), M = V, Mn, Fe, Co and Ni (±0.03 eV per atom)

compound: VF2, MnF2, FeF2, CoF2, NiF2
a (Å): 4.784, 4.855, 4.670, 4.670, 4.627
c (Å): 3.225, 3.295, 3.294, 3.166, 3.071
formation energy from the elements (eV per formula unit): -8.83, -8.97, -7.40, -6.98, -6.84

* * *

## CoTi3X2P6O24 (R3), X = V, Mn, Fe and Ni (±0.7 kcal/mol per atom)

| compound | a (Å) | c (Å) | X–O distance (Å) | formation energy (kcal/mol) |
| --- | --- | --- | --- | --- |
| CoTi3V2P6O24 | 8.530 | 20.538 | 2.14 | -2197 |
| CoTi3Mn2P6O24 | 8.534 | 20.820 | 2.15 | -2203 |
| CoTi3Fe2P6O24 | 8.541 | 20.450 | 2.12 | -2128 |
| CoTi3Ni2P6O24 | 8.511 | 20.259 | 2.08 | -2095 |

* * *

## FeGP2O8 (P2_1/m), G = Ti, Cr, Mn, Co, Ni and Zn (±0.03 eV per atom)

| compound | a (Å) | b (Å) | c (Å) | β (°) | volume per formula unit (Å³) | G–O distance (Å) | formation energy (eV per formula unit) |
| --- | --- | --- | --- | --- | --- | --- | --- |
| FeTiP2O8 | 4.865 | 5.843 | 9.797 | 90.1 | 139.2 | 1.88 | -30.73 |
| FeCrP2O8 | 4.714 | 5.667 | 9.728 | 91.1 | 129.9 | 1.92 | -27.95 |
| FeMnP2O8 | 4.752 | 5.801 | 9.676 | 90.9 | 133.3 | 1.84 | -27.33 |
| FeCoP2O8 | 4.771 | 5.769 | 9.672 | 91.0 | 133.1 | 1.84 | -24.71 |
| FeNiP2O8 | 4.675 | 5.670 | 9.588 | 90.7 | 127.1 | 1.82 | -23.85 |
| FeZnP2O8 | 4.729 | 5.789 | 9.625 | 91.6 | 131.7 | 1.97 | -24.46 |